Ba8Bi4O17 polymorphs (calculated, ±4 kcal/mol)

A) P1, 519.0 Å³ per formula unit, energy above the lowest 3.1 kcal/mol; a = 6.242 Å, b = 6.262 Å, c = 13.947 Å, α = 102.5 °, β = 102.4 °, γ = 90.3 °
   Ba: 5 to 11 O at 2.47–3.60 Å
   Bi: 5 to 6 O at 2.03–2.76 Å
   O: 1 to 2 Bi at 2.03–2.76 Å, 2 to 5 Ba at 2.47–3.60 Å

B) I4mm, 524.7 Å³ per formula unit, energy above the lowest 26.9 kcal/mol; a = 6.262 Å, c = 26.761 Å
   Ba: 5 to 12 O at 2.43–3.34 Å
   Bi: 5 to 6 O at 2.00–2.74 Å
   O: 1 to 2 Bi at 2.00–2.74 Å, 3 to 5 Ba at 2.43–3.34 Å

C) P1, 512.8 Å³ per formula unit, energy above the lowest 0.0 kcal/mol; a = 6.287 Å, b = 8.697 Å, c = 10.689 Å, α = 67.0 °, β = 73.8 °, γ = 89.8 °
   Ba: 6 to 10 O at 2.44–3.61 Å
   Bi: 5 to 6 O at 2.02–2.64 Å
   O: 1 to 2 Bi at 2.02–2.64 Å, 2 to 5 Ba at 2.44–3.61 Å

D) Cm, 512.1 Å³ per formula unit, energy above the lowest 1.4 kcal/mol; a = 19.651 Å, b = 8.721 Å, c = 6.255 Å, β = 107.2 °
   Ba: 6 to 10 O at 2.46–3.57 Å
   Bi: 5 to 6 O at 2.02–2.60 Å
   O: 1 to 2 Bi at 2.02–2.60 Å, 2 to 5 Ba at 2.46–3.57 Å


Ba2RBiO6 (Pn-3), R = La, Pr, Nd, Sm, Eu, Gd, Tb and Dy (±3 kJ/mol per atom)

{"compound": "Ba2LaBiO6", "a (Å)": "8.762", "R–O distance (Å)": "2.35", "formation energy (kJ/mol)": "-2534"}
{"compound": "Ba2PrBiO6", "a (Å)": "8.698", "R–O distance (Å)": "2.30", "formation energy (kJ/mol)": "-2554"}
{"compound": "Ba2NdBiO6", "a (Å)": "8.675", "R–O distance (Å)": "2.29", "formation energy (kJ/mol)": "-2565"}
{"compound": "Ba2SmBiO6", "a (Å)": "8.633", "R–O distance (Å)": "2.26", "formation energy (kJ/mol)": "-2579"}
{"compound": "Ba2EuBiO6", "a (Å)": "8.617", "R–O distance (Å)": "2.25", "formation energy (kJ/mol)": "-2495"}
{"compound": "Ba2GdBiO6", "a (Å)": "8.600", "R–O distance (Å)": "2.24", "formation energy (kJ/mol)": "-2593"}
{"compound": "Ba2TbBiO6", "a (Å)": "8.580", "R–O distance (Å)": "2.23", "formation energy (kJ/mol)": "-2610"}
{"compound": "Ba2DyBiO6", "a (Å)": "8.559", "R–O distance (Å)": "2.22", "formation energy (kJ/mol)": "-2627"}


BaMg6BiO8 polymorphs (±7 meV/atom)

A) Pm, 202.6 Å³ per formula unit, relative energy 0 meV/atom; a = 4.246 Å, b = 4.246 Å, c = 11.240 Å, β = 90.2 °
   Ba: 5 O at 2.74–2.84 Å
   Mg: 5 to 6 O at 1.95–2.44 Å
   Bi: 5 O at 2.16–2.62 Å
   O: 1 to 6 Mg at 1.95–2.44 Å, 0 to 2 Ba at 2.74–2.84 Å, 0 to 2 Bi at 2.16–2.62 Å
B) P1, 231.0 Å³ per formula unit, relative energy 203 meV/atom; a = 5.691 Å, b = 5.704 Å, c = 7.329 Å, α = 88.0 °, β = 88.8 °, γ = 76.3 °
   Ba: 7 O at 2.39–3.53 Å
   Mg: 4 to 5 O at 1.88–2.21 Å
   Bi: 4 O at 2.19–2.49 Å
   O: 2 to 4 Mg at 1.88–2.21 Å, 0 to 1 Bi at 2.19–2.49 Å, 0 to 2 Ba at 2.39–3.53 Å